Relaxed crystal structures (calculated, ±5 kJ/mol per atom)

Ca2InTaO6
Space group P2_1/c (No. 14), 20 atoms in the conventional cell
Cell: a = 5.499 Å, b = 5.697 Å, c = 9.596 Å, β = 124.78 °
Ca ×4 at 0.7337 0.4458 0.7476
Ta ×2 at 0.0000 0.0000 0.0000
In ×2 at 0.5000 0.0000 0.5000
O ×4 at 0.8643 0.0395 0.7604
O ×4 at 0.3426 0.6904 0.5505
O ×4 at 0.2446 0.2122 0.5583
Volume 123.4 Å³ per formula unit, formation energy -2924 kJ/mol

---

Ni3La4ReO12
Space group P4/mmm (No. 123), 20 atoms in the conventional cell
Cell: a = 5.458 Å, c = 7.940 Å
La ×4 at 0.5000 0.0000 0.7247
Re ×1 at 0.5000 0.5000 0.0000
Ni ×1 at 0.0000 0.0000 0.0000
Ni ×1 at 0.5000 0.5000 0.5000
Ni ×1 at 0.0000 0.0000 0.5000
O ×2 at 0.0000 0.0000 0.7503
O ×2 at 0.5000 0.5000 0.2460
O ×4 at 0.7486 0.7486 0.5000
O ×4 at 0.2558 0.2558 0.0000
Volume 236.5 Å³ per formula unit, formation energy -4895 kJ/mol

---

Cr3RhN
Space group Pm-3m (No. 221), 5 atoms in the conventional cell
Cell: a = 3.841 Å
Cr ×3 at 0.0000 0.5000 0.0000
Rh ×1 at 0.5000 0.5000 0.5000
N ×1 at 0.0000 0.0000 0.0000
Volume 56.7 Å³ per formula unit, formation energy -132 kJ/mol

---

PbH6C3NS2I
Space group P2_1/c (No. 14), 56 atoms in the conventional cell
Cell: a = 10.251 Å, b = 7.833 Å, c = 11.123 Å, β = 116.10 °
H ×4 at 0.3827 0.4516 0.5166
H ×4 at 0.5472 0.3631 0.6420
H ×4 at 0.3853 0.2391 0.5738
H ×4 at 0.4558 0.4076 0.9150
H ×4 at 0.4790 0.2202 0.8367
H ×4 at 0.6001 0.3949 0.8669
Pb ×4 at 0.9869 0.7378 0.6190
C ×4 at 0.2770 0.5219 0.6856
C ×4 at 0.4293 0.3679 0.6032
C ×4 at 0.4882 0.3591 0.8409
S ×4 at 0.1723 0.6004 0.5253
S ×4 at 0.2276 0.5716 0.8108
I ×4 at 0.8328 0.9227 0.3143
N ×4 at 0.3940 0.4287 0.7094
Volume 200.5 Å³ per formula unit, formation energy -226 kJ/mol